## Crystal structures (computed, from a machine-learned potential, ±5 kJ/mol per atom)

### BaYSc
Space group F-43m (No. 216), 12 atoms in the conventional cell
Cell: a = 8.070 Å
Ba ×4 at 0.7500 0.2500 0.2500
Y ×4 at 0.2500 0.7500 0.7500
Sc ×4 at 0.0000 0.5000 0.0000
Volume 131.4 Å³ per formula unit, formation energy 248 kJ/mol
Same arrangement of atoms: CaReBi, NbRuSn, CuCdSb, TaPtAl

### Ca21Cd4Bi18
Space group C2/m (No. 12), 172 atoms in the conventional cell
Cell: a = 17.760 Å, b = 16.929 Å, c = 17.471 Å, β = 92.35 °
Ca ×4 at 0.7323 0.0000 0.9058
Ca ×8 at 0.4118 0.3373 0.8554
Ca ×8 at 0.5707 0.8305 0.8450
Ca ×8 at 0.4142 0.3426 0.6477
Ca ×8 at 0.3846 0.1265 0.9429
Ca ×8 at 0.1381 0.1338 0.9392
Ca ×8 at 0.5536 0.8738 0.6166
Ca ×8 at 0.3888 0.3807 0.4235
Ca ×8 at 0.2465 0.1756 0.7567
Ca ×4 at 0.4059 0.0000 0.7451
Ca ×8 at 0.3439 0.1614 0.5661
Ca ×4 at 0.7454 0.0000 0.5797
Cd ×4 at 0.8440 0.0000 0.2446
Cd ×4 at 0.9974 0.0000 0.1994
Cd ×8 at 0.7298 0.8754 0.7517
Bi ×4 at 0.7505 0.0000 0.3779
Bi ×4 at 0.5360 0.0000 0.9213
Bi ×4 at 0.8466 0.0000 0.7436
Bi ×4 at 0.5762 0.0000 0.4639
Bi ×8 at 0.5695 0.6525 0.7576
Bi ×8 at 0.7305 0.8000 0.6028
Bi ×4 at 0.5000 0.2560 0.5000
Bi ×4 at 0.9296 0.0000 0.9474
Bi ×4 at 0.2634 0.0000 0.8889
Bi ×4 at 0.5000 0.2570 0.0000
Bi ×8 at 0.7422 0.7999 0.9072
Bi ×4 at 0.6106 0.0000 0.7386
Bi ×4 at 0.9472 0.0000 0.5666
Bi ×8 at 0.4199 0.1817 0.7446
Volume 1312.0 Å³ per formula unit, formation energy -3702 kJ/mol

### LaRh3
Space group R-3m (No. 166), 36 atoms in the conventional cell
Cell: a = 5.303 Å, c = 26.370 Å
La ×6 at 0.6667 0.3333 0.4723
La ×3 at 0.6667 0.3333 0.3333
Rh ×18 at 0.8341 0.6682 0.5855
Rh ×6 at 0.6667 0.3333 0.6658
Rh ×3 at 0.0000 0.0000 0.5000
Volume 71.4 Å³ per formula unit, formation energy -180 kJ/mol
Same arrangement of atoms: TbFe3, SmNi3, CeIr3, CaNi3

### Rb2TlScBr6
Space group Fm-3m (No. 225), 40 atoms in the conventional cell
Cell: a = 11.416 Å
Rb ×8 at 0.2500 0.7500 0.2500
Sc ×4 at 0.5000 0.0000 0.5000
Tl ×4 at 0.5000 0.0000 0.0000
Br ×24 at 0.2295 0.5000 0.5000
Volume 372.0 Å³ per formula unit, formation energy -1677 kJ/mol
Same arrangement of atoms: Rb2KMoF6, Rb2KGaI6, Cs2TlAlCl6, TbEu2SnO6

### H2
Space group Cmce (No. 64), 8 atoms in the conventional cell
Cell: a = 4.972 Å, b = 4.924 Å, c = 4.180 Å
H ×8 at 0.5000 0.5496 0.0679
Volume 25.6 Å³ per formula unit, formation energy -3 kJ/mol

### SmF2
Space group Fm-3m (No. 225), 12 atoms in the conventional cell
Cell: a = 5.807 Å
Sm ×4 at 0.0000 0.0000 0.5000
F ×8 at 0.2500 0.2500 0.7500
Volume 49.0 Å³ per formula unit, formation energy -1181 kJ/mol
Same arrangement of atoms: NbH2, PaO2, CaCl2, RuSi2